Crystal structures (calculated, ±0.05 eV per atom)

Fe4Ga
Space group Fmmm (No. 69), 20 atoms in the conventional cell
Cell: a = 3.020 Å, b = 4.067 Å, c = 19.781 Å
Ga ×4 at 0.0000 0.5000 0.5000
Fe ×8 at 0.5000 0.0000 0.8983
Fe ×8 at 0.0000 0.0000 0.7998
Volume 60.7 Å³ per formula unit, formation energy 0.02 eV per formula unit

CrIrO4
Space group Cmmm (No. 65), 12 atoms in the conventional cell
Cell: a = 6.271 Å, b = 6.307 Å, c = 3.043 Å
Cr ×2 at 0.0000 0.0000 0.5000
Ir ×2 at 0.0000 0.5000 0.0000
O ×4 at 0.3079 0.5000 0.0000
O ×4 at 0.0000 0.3029 0.5000
Volume 60.2 Å³ per formula unit, formation energy -8.74 eV per formula unit

Mg3Si4
Space group Cm (No. 8), 28 atoms in the conventional cell
Cell: a = 15.983 Å, b = 3.749 Å, c = 9.919 Å, β = 118.63 °
Mg ×2 at 0.3192 0.0000 0.2088
Mg ×2 at 0.1216 0.5000 0.0585
Mg ×2 at 0.5985 0.0000 0.4081
Mg ×2 at 0.6258 0.5000 0.7168
Mg ×2 at 0.3277 0.5000 0.4887
Mg ×2 at 0.4761 0.5000 0.1141
Si ×2 at 0.7303 0.5000 0.5627
Si ×2 at 0.7463 0.0000 0.9477
Si ×2 at 0.4578 0.5000 0.3781
Si ×2 at 0.4788 0.0000 0.5456
Si ×2 at 0.1800 0.0000 0.2942
Si ×2 at 0.3922 0.0000 0.7629
Si ×2 at 0.8348 0.5000 0.9429
Si ×2 at 0.4942 0.5000 0.8244
Volume 130.4 Å³ per formula unit, formation energy 0.49 eV per formula unit

Li2Si4O7
Space group I4_1cd (No. 110), 104 atoms in the conventional cell
Cell: a = 9.740 Å, c = 12.911 Å
Li ×16 at 0.0898 0.3906 0.8752
Si ×16 at 0.8948 0.8790 0.2640
Si ×16 at 0.9231 0.6204 0.1733
O ×16 at 0.8344 0.7173 0.2478
O ×16 at 0.3001 0.4486 0.8655
O ×16 at 0.0385 0.8297 0.3403
O ×8 at 0.0000 0.5000 0.2458
Volume 153.1 Å³ per formula unit, formation energy -32.32 eV per formula unit

Li5V12O32
Space group Cm (No. 8), 98 atoms in the conventional cell
Cell: a = 13.283 Å, b = 7.160 Å, c = 11.925 Å, β = 107.86 °
Li ×2 at 0.3778 0.5000 0.6863
Li ×2 at 0.3757 0.0000 0.6840
Li ×4 at 0.3735 0.7664 0.3139
Li ×2 at 0.4118 0.5000 0.0519
V ×2 at 0.1607 0.0000 0.8049
V ×2 at 0.1580 0.5000 0.8018
V ×4 at 0.2050 0.7503 0.4646
V ×2 at 0.2241 0.5000 0.0780
V ×2 at 0.2281 0.0000 0.0771
V ×4 at 0.0221 0.7498 0.9212
V ×2 at 0.0457 0.0000 0.5362
V ×2 at 0.0460 0.5000 0.5355
V ×4 at 0.0918 0.7498 0.1977
O ×4 at 0.1319 0.2506 0.8249
O ×2 at 0.2676 0.5000 0.9555
O ×2 at 0.2703 0.0000 0.9554
O ×2 at 0.1591 0.0000 0.4596
O ×2 at 0.1596 0.5000 0.4602
O ×2 at 0.2367 0.0000 0.7226
O ×2 at 0.2355 0.5000 0.7218
O ×4 at 0.2270 0.7490 0.3285
O ×4 at 0.3192 0.2485 0.5638
O ×4 at 0.1819 0.7498 0.0721
O ×4 at 0.4158 0.7437 0.8104
O ×2 at 0.3368 0.5000 0.1823
O ×2 at 0.3339 0.0000 0.1900
O ×2 at 0.0646 0.5000 0.9288
O ×2 at 0.0681 0.0000 0.9285
O ×2 at 0.4317 0.5000 0.4373
O ×2 at 0.4317 0.0000 0.4359
O ×2 at 0.0245 0.0000 0.6723
O ×2 at 0.0234 0.5000 0.6713
O ×4 at 0.0143 0.7493 0.2783
O ×4 at 0.0916 0.7493 0.5405
O ×4 at 0.4795 0.7381 0.0452
O ×2 at 0.1175 0.0000 0.1773
O ×2 at 0.1167 0.5000 0.1738
Volume 539.7 Å³ per formula unit, formation energy -118.04 eV per formula unit

Mg2MnTi3S8
Space group R-3m (No. 166), 42 atoms in the conventional cell
Cell: a = 7.218 Å, c = 18.307 Å
Mg ×6 at 0.6667 0.3333 0.2088
Ti ×9 at 0.6667 0.8333 0.3333
Mn ×3 at 0.0000 0.0000 0.5000
S ×18 at 0.0221 0.5111 0.2568
S ×6 at 0.0000 0.0000 0.2580
Volume 275.4 Å³ per formula unit, formation energy -20.43 eV per formula unit